## Crystal structures (calculated, ±1.2 kcal/mol per atom)

### LiCdCrF6
Space group P-31c (No. 163), 18 atoms in the conventional cell
Cell: a = 5.060 Å, c = 9.496 Å
Li ×2 at 0.3333 0.6667 0.7500; neighbours 6 F at 1.99 Å
Cr ×2 at 0.6667 0.3333 0.7500; neighbours 6 F at 1.90 Å
Cd ×2 at 0.0000 0.0000 0.5000; neighbours 6 F at 2.23 Å
F ×12 at 0.6523 0.0141 0.6386; neighbours 1 Cr at 1.90 Å, 1 Li at 1.99 Å, 1 Cd at 2.23 Å
Volume 105.3 Å³ per formula unit, formation energy -597 kcal/mol

---

### K2MgCdCr2H4O10
Space group P1 (No. 1), 20 atoms in the conventional cell
Cell: a = 5.702 Å, b = 6.319 Å, c = 7.854 Å, α = 108.45 °, β = 95.26 °, γ = 106.49 °
K ×1 at 0.3254 0.6982 0.2993; neighbours 8 O at 2.67–3.17 Å
K ×1 at 0.6484 0.3001 0.6396; neighbours 9 O at 2.65–3.50 Å
Mg ×1 at 0.1325 0.3521 0.8885; neighbours 5 O at 1.97–2.07 Å
Cr ×1 at 0.6605 0.3267 0.1792; neighbours 4 O at 1.64–1.78 Å
Cr ×1 at 0.3730 0.7132 0.7821; neighbours 4 O at 1.65–1.78 Å
Cd ×1 at 0.0409 0.9967 0.0646; neighbours 5 O at 2.21–2.31 Å
H ×1 at 0.1179 0.1715 0.4595; neighbours 1 O at 0.99 Å
H ×1 at 0.8129 0.9092 0.7380; neighbours 1 O at 0.98 Å
H ×1 at 0.9395 0.9008 0.3679; neighbours 1 O at 0.98 Å
H ×1 at 0.0556 0.9415 0.6566; neighbours 1 O at 0.98 Å
O ×1 at 0.0809 0.0217 0.3549; neighbours 2 H at 0.98 Å, 1 Cd at 2.22 Å, 2 K at 2.73–3.39 Å
O ×1 at 0.6051 0.1236 0.2728; neighbours 1 Cr at 1.64 Å, 2 K at 2.70–2.79 Å
O ×1 at 0.3209 0.8663 0.6563; neighbours 1 Cr at 1.65 Å, 2 K at 2.67–2.90 Å
O ×1 at 0.7568 0.6024 0.3270; neighbours 1 Cr at 1.66 Å, 2 K at 2.70–3.17 Å
O ×1 at 0.2339 0.4101 0.6597; neighbours 1 Cr at 1.75 Å, 1 Mg at 2.05 Å, 2 K at 2.65–3.19 Å
O ×1 at 0.3757 0.2802 0.0364; neighbours 1 Cr at 1.78 Å, 1 Mg at 1.97 Å, 1 Cd at 2.30 Å, 1 K at 2.90 Å
O ×1 at 0.6720 0.7520 0.8612; neighbours 1 Cr at 1.68 Å, 1 Cd at 2.31 Å, 1 K at 2.79 Å
O ×1 at 0.8918 0.2888 0.0477; neighbours 1 Cr at 1.77 Å, 1 Mg at 1.98 Å, 1 Cd at 2.27 Å, 2 K at 2.99–3.41 Å
O ×1 at 0.1896 0.7051 0.9523; neighbours 1 Cr at 1.78 Å, 1 Mg at 2.05 Å, 1 Cd at 2.21 Å, 2 K at 2.78–3.50 Å
O ×1 at 0.9335 0.0197 0.6979; neighbours 2 H at 0.98 Å, 1 Mg at 2.07 Å, 1 K at 2.83 Å
Volume 252.2 Å³ per formula unit, formation energy -781 kcal/mol

---

### CdCr2H14N4O8
Space group P-1 (No. 2), 29 atoms in the conventional cell
Cell: a = 6.010 Å, b = 7.006 Å, c = 7.558 Å, α = 107.85 °, β = 91.78 °, γ = 115.01 °
Cr ×2 at 0.3294 0.6799 0.7813; neighbours 4 O at 1.63–1.66 Å
Cd ×1 at 0.0000 0.0000 0.0000; neighbours 2 N at 2.20 Å, 4 O at 2.35 Å
H ×2 at 0.7841 0.9374 0.6571; neighbours 1 N at 1.02 Å
H ×2 at 0.0651 0.1486 0.6941; neighbours 1 N at 1.02 Å
H ×2 at 0.0248 0.8863 0.6241; neighbours 1 N at 1.02 Å
H ×2 at 0.4232 0.8083 0.2311; neighbours 1 N at 1.03 Å
H ×2 at 0.3534 0.7091 0.4071; neighbours 1 N at 1.03 Å
H ×2 at 0.1582 0.5681 0.1946; neighbours 1 N at 1.03 Å
H ×2 at 0.4277 0.5640 0.2136; neighbours 1 N at 1.03 Å
N ×2 at 0.9687 0.9956 0.7072; neighbours 3 H at 1.02 Å, 1 Cd at 2.20 Å
N ×2 at 0.3417 0.6643 0.2625; neighbours 4 H at 1.03 Å
O ×2 at 0.5789 0.7188 0.9165; neighbours 1 Cr at 1.66 Å, 1 Cd at 2.37 Å
O ×2 at 0.1248 0.7126 0.9153; neighbours 1 Cr at 1.66 Å, 1 Cd at 2.35 Å
O ×2 at 0.4119 0.8588 0.6664; neighbours 1 Cr at 1.65 Å
O ×2 at 0.2015 0.4228 0.6292; neighbours 1 Cr at 1.63 Å
Volume 269.7 Å³ per formula unit, formation energy -607 kcal/mol

---

### Mg6CrCd
Space group Amm2 (No. 38), 16 atoms in the conventional cell
Cell: a = 4.985 Å, b = 6.238 Å, c = 10.790 Å
Mg ×4 at 0.5000 0.2529 0.0848; neighbours 2 Cd at 3.07 Å, 8 Mg at 3.08–3.16 Å, 2 Cr at 3.11–3.13 Å
Mg ×2 at 0.5000 0.5000 0.8342; neighbours 10 Mg at 3.08–3.12 Å, 2 Cr at 3.12 Å
Mg ×4 at 0.0000 0.2437 0.9126; neighbours 2 Cd at 3.03–3.20 Å, 2 Cr at 3.04 Å, 8 Mg at 3.04–3.20 Å
Mg ×2 at 0.0000 0.5000 0.6671; neighbours 10 Mg at 3.08–3.14 Å, 2 Cd at 3.12 Å
Cr ×2 at 0.5000 0.5000 0.3347; neighbours 10 Mg at 3.04–3.13 Å, 2 Cd at 3.06 Å
Cd ×2 at 0.0000 0.5000 0.1694; neighbours 10 Mg at 3.03–3.20 Å, 2 Cr at 3.06 Å
Volume 167.8 Å³ per formula unit, formation energy 18 kcal/mol